Crystal structures (calculated, ±3 kJ/mol per atom)

### Sr2MnSbO6
Space group I4/mmm (No. 139), 20 atoms in the conventional cell
Cell: a = 5.485 Å, c = 8.176 Å
Sr ×4 at 0.0000 0.5000 0.2500
Mn ×2 at 0.0000 0.0000 0.0000
Sb ×2 at 0.5000 0.5000 0.0000
O ×4 at 0.5000 0.5000 0.7634
O ×8 at 0.7539 0.7539 0.0000
Volume 123.0 Å³ per formula unit, formation energy -2455 kJ/mol

---

### Sr2MnSbO6
Space group I4/m (No. 87), 20 atoms in the conventional cell
Cell: a = 5.425 Å, c = 8.328 Å
Sr ×4 at 0.5000 0.0000 0.2500
Mn ×2 at 0.0000 0.0000 0.5000
Sb ×2 at 0.0000 0.0000 0.0000
O ×4 at 0.0000 0.0000 0.2340
O ×8 at 0.2999 0.2085 0.0000
Volume 122.6 Å³ per formula unit, formation energy -2471 kJ/mol

---

### Tb2Mn3Sb3O14
Space group C2/m (No. 12), 44 atoms in the conventional cell
Cell: a = 12.170 Å, b = 7.246 Å, c = 7.180 Å, β = 124.11 °
Tb ×4 at 0.2500 0.7500 0.0000
Mn ×2 at 0.5000 0.0000 0.5000
Mn ×2 at 0.0000 0.0000 0.0000
Mn ×2 at 0.5000 0.5000 0.5000
Sb ×2 at 0.5000 0.0000 0.0000
Sb ×4 at 0.2500 0.2500 0.5000
O ×4 at 0.1151 0.0000 0.8675
O ×4 at 0.4081 0.0000 0.1455
O ×4 at 0.8262 0.0000 0.5627
O ×8 at 0.6286 0.8030 0.5876
O ×8 at 0.6223 0.2059 0.1757
Volume 262.1 Å³ per formula unit, formation energy -5045 kJ/mol

---

### Mn3Ti3Sb2O16
Space group P1 (No. 1), 24 atoms in the conventional cell
Cell: a = 5.810 Å, b = 5.897 Å, c = 9.177 Å, α = 90.69 °, β = 90.34 °, γ = 119.10 °
Ti ×1 at 0.8386 0.6643 0.2147
Ti ×1 at 0.3380 0.1694 0.2115
Ti ×1 at 0.1756 0.8522 0.7110
Mn ×1 at 0.8305 0.1649 0.2044
Mn ×1 at 0.6646 0.8344 0.7078
Mn ×1 at 0.1678 0.3471 0.7114
Sb ×1 at 0.6759 0.3433 0.4903
Sb ×1 at 0.3289 0.6500 0.9871
O ×1 at 0.8361 0.6677 0.6046
O ×1 at 0.5147 0.4757 0.3406
O ×1 at 0.6649 0.3279 0.1049
O ×1 at 0.9988 0.0036 0.3032
O ×1 at 0.0007 0.0125 0.8043
O ×1 at 0.3448 0.1745 0.6037
O ×1 at 0.9633 0.5071 0.3462
O ×1 at 0.5263 0.0531 0.3410
O ×1 at 0.1725 0.8210 0.1044
O ×1 at 0.8478 0.1888 0.5978
O ×1 at 0.4696 0.9449 0.8434
O ×1 at 0.0369 0.5183 0.8349
O ×1 at 0.3311 0.6604 0.6083
O ×1 at 0.6514 0.8003 0.0987
O ×1 at 0.4529 0.4865 0.8401
O ×1 at 0.1685 0.3324 0.1015
Volume 274.7 Å³ per formula unit, formation energy -5233 kJ/mol